## Relaxed crystal structures (calculated, ±1.2 kcal/mol per atom)

AgHgO2
Space group P-1 (No. 2), 8 atoms in the conventional cell
Cell: a = 3.568 Å, b = 5.759 Å, c = 5.877 Å, α = 106.47 °, β = 95.69 °, γ = 92.99 °
Ag ×1 at 0.5000 0.0000 0.0000; neighbours 4 O at 2.18–2.71 Å
Ag ×1 at 0.5000 0.5000 0.5000; neighbours 4 O at 2.00 Å
Hg ×1 at 0.0000 0.0000 0.5000; neighbours 6 O at 2.04–2.77 Å
Hg ×1 at 0.0000 0.5000 0.0000; neighbours 6 O at 2.08–2.68 Å
O ×2 at 0.8180 0.7184 0.7905; neighbours 2 Ag at 2.01–2.18 Å, 2 Hg at 2.08–2.77 Å
O ×2 at 0.5801 0.7402 0.3185; neighbours 2 Ag at 2.00–2.71 Å, 4 Hg at 2.04–2.74 Å
Volume 57.4 Å³ per formula unit, formation energy -23 kcal/mol

AgHg3SbO6
Space group R-3c (No. 167), 66 atoms in the conventional cell
Cell: a = 9.541 Å, c = 12.457 Å
Ag ×6 at 0.3333 0.6667 0.9167; neighbours 6 O at 2.53 Å
Hg ×18 at 0.6667 0.6737 0.0833; neighbours 4 O at 2.02–2.76 Å
Sb ×6 at 0.6667 0.3333 0.3333; neighbours 6 O at 1.99 Å
O ×36 at 0.5283 0.7558 0.2604; neighbours 1 Sb at 1.99 Å, 2 Hg at 2.02–2.76 Å, 1 Ag at 2.53 Å
Volume 163.7 Å³ per formula unit, formation energy -207 kcal/mol

Ag2HgSe2O6
Space group Pbca (No. 61), 88 atoms in the conventional cell
Cell: a = 6.799 Å, b = 11.162 Å, c = 16.721 Å
Ag ×8 at 0.8827 0.4095 0.7461; neighbours 5 O at 2.41–2.57 Å
Ag ×8 at 0.3543 0.6177 0.4551; neighbours 5 O at 2.41–2.55 Å
Hg ×8 at 0.1290 0.6625 0.6485; neighbours 6 O at 2.22–2.53 Å
Se ×8 at 0.1627 0.8641 0.3568; neighbours 3 O at 1.70–1.72 Å
Se ×8 at 0.8435 0.8818 0.9325; neighbours 3 O at 1.70–1.72 Å
O ×8 at 0.8262 0.2809 0.9677; neighbours 1 Se at 1.72 Å, 1 Hg at 2.37 Å, 2 Ag at 2.46–2.55 Å
O ×8 at 0.1666 0.0415 0.8954; neighbours 1 Se at 1.70 Å, 1 Ag at 2.41 Å, 1 Hg at 2.53 Å
O ×8 at 0.1287 0.5683 0.7651; neighbours 1 Se at 1.72 Å, 1 Hg at 2.22 Å, 2 Ag at 2.46–2.48 Å
O ×8 at 0.3120 0.7465 0.3348; neighbours 1 Se at 1.70 Å, 1 Hg at 2.40 Å, 2 Ag at 2.49–2.57 Å
O ×8 at 0.2999 0.5049 0.5814; neighbours 1 Se at 1.70 Å, 1 Hg at 2.39 Å, 1 Ag at 2.49 Å
O ×8 at 0.1443 0.1739 0.1627; neighbours 1 Se at 1.71 Å, 1 Hg at 2.40 Å, 2 Ag at 2.41–2.44 Å
Volume 158.6 Å³ per formula unit, formation energy -178 kcal/mol

Ag2Hg2Te3O12
Space group P2_1/c (No. 14), 38 atoms in the conventional cell
Cell: a = 6.445 Å, b = 6.130 Å, c = 14.131 Å, β = 112.60 °
Ag ×4 at 0.6042 0.8690 0.2907; neighbours 5 O at 2.33–2.60 Å
Hg ×4 at 0.2070 0.5423 0.9006; neighbours 5 O at 2.05–2.76 Å
Te ×4 at 0.0900 0.5936 0.6072; neighbours 6 O at 1.84–1.97 Å
Te ×2 at 0.5000 0.5000 0.5000; neighbours 6 O at 1.90–1.94 Å
O ×4 at 0.4984 0.2166 0.5546; neighbours 1 Te at 1.90 Å, 2 Hg at 2.05–2.76 Å, 1 Ag at 2.57 Å
O ×4 at 0.3794 0.8692 0.0934; neighbours 2 Te at 1.94–1.96 Å, 1 Ag at 2.60 Å
O ×4 at 0.0976 0.8844 0.6484; neighbours 1 Te at 1.87 Å, 1 Hg at 2.06 Å, 1 Ag at 2.33 Å
O ×4 at 0.2100 0.0580 0.8915; neighbours 2 Te at 1.94 Å
O ×4 at 0.0500 0.3128 0.5370; neighbours 2 Te at 1.95–1.97 Å, 1 Hg at 2.72 Å
O ×4 at 0.2336 0.0331 0.2335; neighbours 1 Te at 1.84 Å, 2 Ag at 2.39–2.43 Å, 1 Hg at 2.48 Å
Volume 257.7 Å³ per formula unit, formation energy -370 kcal/mol

Ag2HgVO4
Space group I-42d (No. 122), 128 atoms in the conventional cell
Cell: a = 13.099 Å, c = 10.970 Å
V ×16 at 0.1182 0.8667 0.2460; neighbours 4 O at 1.69–1.75 Å
Ag ×16 at 0.0546 0.6209 0.3094; neighbours 4 O at 2.28–2.52 Å
Ag ×16 at 0.1990 0.6394 0.5124; neighbours 3 O at 2.29–2.37 Å
Hg ×16 at 0.0696 0.8170 0.5367; neighbours 3 O at 2.14–2.52 Å, 1 Hg at 2.61 Å
O ×16 at 0.2889 0.5610 0.6752; neighbours 1 V at 1.73 Å, 2 Ag at 2.30–2.37 Å, 1 Hg at 2.52 Å
O ×16 at 0.1376 0.4940 0.4119; neighbours 1 V at 1.74 Å, 3 Ag at 2.28–2.52 Å
O ×16 at 0.1670 0.7489 0.2687; neighbours 1 V at 1.69 Å, 2 Ag at 2.28–2.29 Å
O ×16 at 0.0919 0.9206 0.3887; neighbours 1 V at 1.75 Å, 2 Hg at 2.14–2.43 Å
Volume 117.6 Å³ per formula unit, formation energy -219 kcal/mol

AgHgVO4
Space group C2 (No. 5), 28 atoms in the conventional cell
Cell: a = 10.204 Å, b = 5.408 Å, c = 7.119 Å, β = 97.25 °
V ×4 at 0.8123 0.5012 0.7686; neighbours 4 O at 1.68–1.82 Å
Ag ×4 at 0.8619 0.5034 0.2760; neighbours 4 O at 2.32–2.48 Å
Hg ×2 at 0.0000 0.9996 0.0000; neighbours 6 O at 2.23–2.47 Å
Hg ×2 at 0.5000 0.4717 0.5000; neighbours 6 O at 2.03–2.75 Å
O ×4 at 0.8642 0.3508 0.9711; neighbours 1 V at 1.68 Å, 1 Ag at 2.32 Å, 1 Hg at 2.34 Å
O ×4 at 0.6205 0.8703 0.4101; neighbours 1 V at 1.68 Å, 1 Ag at 2.33 Å, 1 Hg at 2.60 Å
O ×4 at 0.6342 0.4548 0.7358; neighbours 1 V at 1.82 Å, 2 Hg at 2.03–2.47 Å, 1 Ag at 2.44 Å
O ×4 at 0.6405 0.3087 0.2187; neighbours 1 V at 1.73 Å, 2 Hg at 2.23–2.75 Å, 1 Ag at 2.48 Å
Volume 97.4 Å³ per formula unit, formation energy -221 kcal/mol

Pd2AgHg
Space group Fm-3m (No. 225), 16 atoms in the conventional cell
Cell: a = 6.366 Å
Ag ×4 at 0.5000 0.5000 0.5000; neighbours 8 Pd at 2.76 Å, 6 Hg at 3.18 Å
Hg ×4 at 0.5000 0.5000 0.0000; neighbours 8 Pd at 2.76 Å, 6 Ag at 3.18 Å
Pd ×8 at 0.7500 0.7500 0.7500; neighbours 4 Hg at 2.76 Å, 4 Ag at 2.76 Å, 6 Pd at 3.18 Å
Volume 64.5 Å³ per formula unit, formation energy -24 kcal/mol

Pm2AgHg
Space group Fm-3m (No. 225), 16 atoms in the conventional cell
Cell: a = 7.412 Å
Pm ×8 at 0.7500 0.7500 0.7500; neighbours 4 Hg at 3.21 Å, 4 Ag at 3.21 Å, 6 Pm at 3.71 Å
Ag ×4 at 0.0000 0.0000 0.0000; neighbours 8 Pm at 3.21 Å
Hg ×4 at 0.5000 0.0000 0.0000; neighbours 8 Pm at 3.21 Å
Volume 101.8 Å³ per formula unit, formation energy -41 kcal/mol